## Crystal structures (calculated, ±0.03 eV/atom)

### Cu2GeI6
Space group P-1 (No. 2), 9 atoms in the conventional cell
Cell: a = 6.599 Å, b = 7.314 Å, c = 7.562 Å, α = 100.05 °, β = 115.72 °, γ = 108.44 °
Cu ×2 at 0.2791 0.0038 0.5540
Ge ×1 at 0.0000 0.0000 0.0000
I ×2 at 0.4813 0.2204 0.3734
I ×2 at 0.1839 0.2288 0.7840
I ×2 at 0.8936 0.2936 0.1193
Volume 290.5 Å³ per formula unit, formation energy -0.191 eV/atom

### CuInGeS4
Space group I-4 (No. 82), 14 atoms in the conventional cell
Cell: a = 5.521 Å, c = 10.001 Å
In ×2 at 0.0000 0.5000 0.7500
Cu ×2 at 0.5000 0.0000 0.7500
Ge ×2 at 0.0000 0.0000 0.5000
S ×8 at 0.7443 0.2333 0.6128
Volume 152.4 Å³ per formula unit, formation energy -0.579 eV/atom
Same arrangement of atoms: AgAlSnSe4